## Relaxed crystal structure (computed, ±0.03 eV/atom)

### MnOF
Space group P-1 (No. 2), 18 atoms in the conventional cell
Cell: a = 3.019 Å, b = 4.668 Å, c = 13.927 Å, α = 86.08 °, β = 87.55 °, γ = 88.33 °
Mn ×2 at 0.0089 0.9135 0.1631
Mn ×1 at 0.0000 0.0000 0.5000
Mn ×1 at 0.5000 0.5000 0.0000
Mn ×2 at 0.4843 0.5421 0.6679
O ×2 at 0.5181 0.2414 0.9046
O ×2 at 0.0102 0.2776 0.3979
O ×2 at 0.9780 0.3600 0.7335
F ×2 at 0.5102 0.2045 0.5623
F ×2 at 0.5460 0.1297 0.2257
F ×2 at 0.0153 0.2717 0.0675
Volume 32.6 Å³ per formula unit, formation energy -2.338 eV/atom